## Crystal structures (calculated, from a machine-learned potential, ±3 kJ/mol per atom)

RbMg6WO8
Space group P4/mmm (No. 123), 16 atoms in the conventional cell
Cell: a = 4.488 Å, c = 8.871 Å
Rb ×1 at 0.0000 0.0000 0.0000; neighbours 6 O at 2.24–2.42 Å
Mg ×1 at 0.5000 0.5000 0.0000; neighbours 6 O at 2.24 Å
Mg ×1 at 0.5000 0.5000 0.5000; neighbours 6 O at 2.18–2.24 Å
Mg ×4 at 0.5000 0.0000 0.7624; neighbours 6 O at 2.11–2.33 Å
W ×1 at 0.0000 0.0000 0.5000; neighbours 6 O at 2.02–2.24 Å
O ×2 at 0.0000 0.0000 0.7272; neighbours 1 W at 2.02 Å, 4 Mg at 2.27 Å, 1 Rb at 2.42 Å
O ×2 at 0.5000 0.5000 0.7458; neighbours 6 Mg at 2.18–2.26 Å
O ×2 at 0.5000 0.0000 0.0000; neighbours 4 Mg at 2.11–2.24 Å, 2 Rb at 2.24 Å
O ×2 at 0.5000 0.0000 0.5000; neighbours 4 Mg at 2.24–2.33 Å, 2 W at 2.24 Å
Volume 178.7 Å³ per formula unit, formation energy -3333 kJ/mol

---

RbMg6WO8
Space group P1 (No. 1), 16 atoms in the conventional cell
Cell: a = 4.049 Å, b = 4.049 Å, c = 11.927 Å, α = 91.39 °, β = 90.15 °, γ = 90.00 °
Rb ×1 at 0.9969 0.9709 0.9335; neighbours 5 O at 2.87–3.15 Å
Mg ×1 at 0.0007 0.0068 0.4759; neighbours 6 O at 2.01–2.32 Å
Mg ×1 at 0.5008 0.5072 0.4798; neighbours 6 O at 2.02–2.20 Å
Mg ×1 at 0.0022 0.5188 0.6560; neighbours 5 O at 2.03–2.07 Å
Mg ×1 at 0.9993 0.4939 0.2931; neighbours 6 O at 2.02–2.26 Å
Mg ×1 at 0.5021 0.0201 0.6563; neighbours 5 O at 2.03–2.07 Å
Mg ×1 at 0.4993 0.9941 0.2932; neighbours 6 O at 2.02–2.26 Å
W ×1 at 0.4980 0.4812 0.1016; neighbours 5 O at 2.02–2.31 Å
O ×1 at 0.0021 0.0201 0.6706; neighbours 5 Mg at 2.03–2.32 Å, 1 Rb at 3.15 Å
O ×1 at 0.9994 0.9950 0.3077; neighbours 5 Mg at 2.01–2.03 Å
O ×1 at 0.5022 0.5206 0.6630; neighbours 5 Mg at 2.03–2.18 Å
O ×1 at 0.4994 0.4942 0.2949; neighbours 5 Mg at 2.02–2.20 Å, 1 W at 2.31 Å
O ×1 at 0.9980 0.4813 0.1049; neighbours 2 W at 2.02 Å, 1 Mg at 2.25 Å, 2 Rb at 2.87 Å
O ×1 at 0.0008 0.5072 0.4823; neighbours 6 Mg at 2.02–2.26 Å
O ×1 at 0.4980 0.9813 0.1049; neighbours 2 W at 2.02 Å, 1 Mg at 2.25 Å, 2 Rb at 2.88 Å
O ×1 at 0.5008 0.0075 0.4824; neighbours 6 Mg at 2.02–2.26 Å
Volume 195.5 Å³ per formula unit, formation energy -3927 kJ/mol

---

Rb2Mg2W3O12
Space group P2_13 (No. 198), 76 atoms in the conventional cell
Cell: a = 10.782 Å
Rb ×4 at 0.7977 0.7023 0.2977; neighbours 12 O at 3.03–3.73 Å
Rb ×4 at 0.9284 0.0716 0.5716; neighbours 12 O at 3.10–3.74 Å
Mg ×4 at 0.8643 0.3643 0.1357; neighbours 6 O at 2.07 Å
Mg ×4 at 0.9119 0.9119 0.9119; neighbours 6 O at 2.04–2.06 Å
W ×12 at 0.9490 0.7219 0.6291; neighbours 4 O at 1.76–1.78 Å
O ×12 at 0.9956 0.5661 0.6463; neighbours 1 W at 1.76 Å, 1 Mg at 2.04 Å, 1 Rb at 3.15 Å
O ×12 at 0.7925 0.7320 0.5771; neighbours 1 W at 1.78 Å, 1 Mg at 2.08 Å, 1 Rb at 3.03 Å
O ×12 at 0.0424 0.8028 0.5201; neighbours 1 W at 1.78 Å, 1 Mg at 2.07 Å, 3 Rb at 3.20–3.73 Å
O ×12 at 0.9734 0.7945 0.7748; neighbours 1 W at 1.77 Å, 1 Mg at 2.06 Å, 3 Rb at 3.10–3.74 Å
Volume 313.4 Å³ per formula unit, formation energy -4573 kJ/mol

---

RbMg14YO16
Space group P4/mmm (No. 123), 32 atoms in the conventional cell
Cell: a = 8.642 Å, c = 4.433 Å
Rb ×1 at 0.0000 0.0000 0.0000; neighbours 6 O at 2.22–2.42 Å
Y ×1 at 0.5000 0.5000 0.0000; neighbours 6 O at 2.20–2.22 Å
Mg ×2 at 0.0000 0.5000 0.0000; neighbours 6 O at 1.90–2.22 Å
Mg ×4 at 0.7640 0.5000 0.5000; neighbours 6 O at 2.04–2.28 Å
Mg ×4 at 0.7485 0.0000 0.5000; neighbours 6 O at 2.15–2.23 Å
Mg ×4 at 0.7565 0.7565 0.0000; neighbours 6 O at 2.13–2.22 Å
O ×4 at 0.5000 0.7543 0.0000; neighbours 5 Mg at 2.12–2.22 Å, 1 Y at 2.20 Å
O ×4 at 0.0000 0.7204 0.0000; neighbours 5 Mg at 1.90–2.23 Å, 1 Rb at 2.42 Å
O ×4 at 0.7486 0.7486 0.5000; neighbours 6 Mg at 2.15–2.22 Å
O ×1 at 0.5000 0.5000 0.5000; neighbours 2 Y at 2.22 Å, 4 Mg at 2.28 Å
O ×2 at 0.0000 0.5000 0.5000; neighbours 6 Mg at 2.04–2.22 Å
O ×1 at 0.0000 0.0000 0.5000; neighbours 4 Mg at 2.17 Å, 2 Rb at 2.22 Å
Volume 331.1 Å³ per formula unit, formation energy -8877 kJ/mol

* * *

## Crystal structures (±0.03 eV per atom)

### MgW2Re2O12
Space group P1 (No. 1), 17 atoms in the conventional cell
Cell: a = 5.170 Å, b = 5.247 Å, c = 7.479 Å, α = 90.00 °, β = 90.03 °, γ = 90.20 °
Mg ×1 at 0.5062 0.4638 0.7505
Re ×1 at 0.5002 0.0018 0.0014
Re ×1 at 0.9977 0.5035 0.4988
W ×1 at 0.4987 0.0011 0.4919
W ×1 at 0.9990 0.5047 0.0087
O ×1 at 0.6995 0.3002 0.4602
O ×1 at 0.8002 0.8030 0.0216
O ×1 at 0.3170 0.6857 0.5599
O ×1 at 0.2033 0.2069 0.9770
O ×1 at 0.1993 0.2069 0.5223
O ×1 at 0.3175 0.6867 0.9401
O ×1 at 0.8014 0.7994 0.4783
O ×1 at 0.6996 0.3000 0.0396
O ×1 at 0.0660 0.5145 0.2522
O ×1 at 0.4391 0.9641 0.2476
O ×1 at 0.5545 0.0595 0.7496
O ×1 at 0.9007 0.4982 0.7503
Volume 202.9 Å³ per formula unit, formation energy -33.52 eV per formula unit

### MgY14Re2O28
Space group C2 (No. 5), 90 atoms in the conventional cell
Cell: a = 10.732 Å, b = 10.664 Å, c = 10.553 Å, β = 90.15 °
Y ×4 at 0.7523 0.7566 0.2356
Y ×4 at 0.9847 0.0140 0.2300
Y ×2 at 0.0000 0.2463 0.5000
Y ×4 at 0.5053 0.9993 0.7532
Y ×4 at 0.7505 0.9869 0.9740
Y ×4 at 0.7393 0.0163 0.4727
Y ×2 at 0.5000 0.2615 0.0000
Y ×2 at 0.0000 0.2733 0.0000
Y ×2 at 0.5000 0.2215 0.5000
Mg ×2 at 0.5000 0.4845 0.5000
Re ×4 at 0.7519 0.2523 0.2503
O ×4 at 0.8932 0.0801 0.6049
O ×4 at 0.8777 0.4014 0.8866
O ×4 at 0.1276 0.3567 0.8469
O ×4 at 0.3880 0.1241 0.1128
O ×4 at 0.4001 0.3831 0.3904
O ×4 at 0.8746 0.8853 0.1120
O ×4 at 0.6253 0.1503 0.3381
O ×4 at 0.7860 0.1341 0.1324
O ×4 at 0.6273 0.3483 0.1578
O ×4 at 0.8887 0.1307 0.8812
O ×4 at 0.8729 0.1478 0.3541
O ×4 at 0.7736 0.3602 0.3765
O ×4 at 0.8894 0.3733 0.6227
O ×4 at 0.8732 0.6106 0.3842
Volume 603.9 Å³ per formula unit, formation energy -156.70 eV per formula unit

### MgY14Re2O28
Space group P1 (No. 1), 45 atoms in the conventional cell
Cell: a = 7.542 Å, b = 7.563 Å, c = 10.567 Å, α = 90.17 °, β = 90.22 °, γ = 90.47 °
Y ×1 at 0.9986 0.9993 0.9896
Y ×1 at 0.4771 0.4843 0.5419
Y ×1 at 0.4979 0.0058 0.9991
Y ×1 at 0.2611 0.7693 0.2398
Y ×1 at 0.9942 0.4978 0.4984
Y ×1 at 0.7633 0.7631 0.7251
Y ×1 at 0.7535 0.7572 0.2181
Y ×1 at 0.7273 0.2287 0.7523
Y ×1 at 0.5159 0.9889 0.4891
Y ×1 at 0.2341 0.2289 0.2724
Y ×1 at 0.2564 0.2638 0.7811
Y ×1 at 0.2264 0.7464 0.7479
Y ×1 at 0.9733 0.5007 0.9957
Y ×1 at 0.7957 0.2394 0.2546
Mg ×1 at 0.5231 0.4894 0.2837
Re ×1 at 0.4973 0.5037 0.9960
Re ×1 at 0.0016 0.0011 0.5013
O ×1 at 0.5174 0.7590 0.3447
O ×1 at 0.2203 0.4853 0.6439
O ×1 at 0.9863 0.7370 0.8601
O ×1 at 0.0135 0.7736 0.5828
O ×1 at 0.9797 0.2642 0.8669
O ×1 at 0.7603 0.4804 0.6339
O ×1 at 0.7434 0.0176 0.1217
O ×1 at 0.7177 0.9780 0.8606
O ×1 at 0.7062 0.4703 0.1166
O ×1 at 0.6637 0.5764 0.8880
O ×1 at 0.5090 0.2743 0.9081
O ×1 at 0.4840 0.7626 0.6324
O ×1 at 0.5219 0.2394 0.3577
O ×1 at 0.4848 0.7304 0.0835
O ×1 at 0.2810 0.5338 0.9043
O ×1 at 0.3799 0.4075 0.1314
O ×1 at 0.2715 0.0157 0.1356
O ×1 at 0.2626 0.9892 0.8660
O ×1 at 0.2627 0.5088 0.3696
O ×1 at 0.1058 0.1100 0.6283
O ×1 at 0.2197 0.9651 0.4048
O ×1 at 0.0145 0.7326 0.1273
O ×1 at 0.0225 0.2797 0.1332
O ×1 at 0.0004 0.2331 0.4103
O ×1 at 0.8499 0.9416 0.3710
O ×1 at 0.7746 0.0224 0.5982
O ×1 at 0.7778 0.5176 0.3562
O ×1 at 0.4724 0.2184 0.6352
Volume 602.7 Å³ per formula unit, formation energy -156.21 eV per formula unit